Crystal structures (computed, from a machine-learned potential, ±5 kJ/mol per atom)

### Al4CO
Space group Pm (No. 6), 6 atoms in the conventional cell
Cell: a = 5.071 Å, b = 2.905 Å, c = 5.108 Å, β = 91.81 °
Al ×1 at 0.7860 0.5000 0.6004; neighbours 2 C at 2.04 Å, 7 Al at 2.68–2.94 Å
Al ×1 at 0.9143 0.0000 0.0885; neighbours 1 O at 1.98 Å, 1 C at 2.30 Å, 2 Al at 2.94 Å
Al ×1 at 0.2291 0.0000 0.5740; neighbours 1 O at 1.85 Å, 1 C at 2.01 Å, 2 Al at 2.68 Å
Al ×1 at 0.4467 0.5000 0.0274; neighbours 2 O at 1.94 Å, 2 C at 2.04 Å, 1 Al at 2.82 Å
C ×1 at 0.5732 0.0000 0.7802; neighbours 6 Al at 2.01–2.30 Å
O ×1 at 0.2855 0.0000 0.2179; neighbours 4 Al at 1.85–1.98 Å
Volume 75.2 Å³ per formula unit, formation energy -352 kJ/mol

### Sc3Al3C2O5
Space group P6_3/mmc (No. 194), 26 atoms in the conventional cell
Cell: a = 3.244 Å, c = 31.442 Å
Sc ×4 at 0.6667 0.3333 0.1597; neighbours 7 O at 2.12–2.84 Å
Sc ×2 at 0.0000 0.0000 0.0000; neighbours 6 C at 2.37 Å, 6 Sc at 3.24 Å
Al ×2 at 0.0000 0.0000 0.2500; neighbours 5 O at 1.85–1.87 Å
Al ×4 at 0.6667 0.3333 0.9307; neighbours 1 O at 1.84 Å, 3 C at 2.01 Å
C ×4 at 0.3333 0.6667 0.9537; neighbours 3 Al at 2.01 Å, 3 Sc at 2.37 Å
O ×4 at 0.6667 0.3333 0.8722; neighbours 1 Al at 1.84 Å, 3 Sc at 2.12 Å
O ×2 at 0.6667 0.3333 0.2500; neighbours 3 Al at 1.87 Å, 2 Sc at 2.84 Å
O ×4 at 0.0000 0.0000 0.3088; neighbours 1 Al at 1.85 Å, 3 Sc at 2.12 Å
Volume 143.3 Å³ per formula unit, formation energy -3332 kJ/mol

### Sc2Al4C3O3
Space group R3m (No. 160), 36 atoms in the conventional cell
Cell: a = 3.336 Å, c = 42.324 Å
Sc ×3 at 0.3333 0.6667 0.6666; neighbours 6 C at 2.24–2.66 Å, 6 Al at 2.87–2.90 Å, 6 Sc at 3.34 Å
Sc ×3 at 0.0000 0.0000 0.5017; neighbours 6 O at 2.04–2.27 Å, 1 C at 2.91 Å
Al ×3 at 0.6667 0.3333 0.5626; neighbours 1 O at 1.90 Å, 3 C at 1.96 Å, 3 Al at 2.95 Å
Al ×3 at 0.3333 0.6667 0.4323; neighbours 4 O at 1.73–1.94 Å, 1 C at 2.36 Å
Al ×3 at 0.0000 0.0000 0.6154; neighbours 4 C at 1.90–2.18 Å, 3 Sc at 2.90 Å, 3 Al at 2.95 Å
Al ×3 at 0.0000 0.0000 0.3833; neighbours 1 O at 1.87 Å, 3 C at 1.95 Å, 3 Sc at 2.87 Å
C ×3 at 0.6667 0.3333 0.6396; neighbours 3 Al at 2.18 Å, 3 Sc at 2.24 Å
C ×3 at 0.3333 0.6667 0.3764; neighbours 4 Al at 1.95–2.36 Å, 3 Sc at 2.66 Å
C ×3 at 0.0000 0.0000 0.5705; neighbours 4 Al at 1.90–1.96 Å, 1 Sc at 2.91 Å
O ×3 at 0.3333 0.6667 0.4732; neighbours 1 Al at 1.73 Å, 3 Sc at 2.27 Å
O ×3 at 0.6667 0.3333 0.5177; neighbours 1 Al at 1.90 Å, 3 Sc at 2.04 Å
O ×3 at 0.0000 0.0000 0.4276; neighbours 4 Al at 1.87–1.94 Å
Volume 136.0 Å³ per formula unit, formation energy -1994 kJ/mol

### AlSi5C2O12
Space group P1 (No. 1), 20 atoms in the conventional cell
Cell: a = 7.264 Å, b = 7.343 Å, c = 7.349 Å, α = 102.37 °, β = 111.26 °, γ = 112.52 °
Al ×1 at 0.5221 0.7756 0.2497; neighbours 4 O at 1.69–2.00 Å
Si ×1 at 0.3280 0.7811 0.5961; neighbours 4 O at 1.57–1.77 Å
Si ×1 at 0.6903 0.2627 0.4683; neighbours 4 O at 1.58–1.63 Å
Si ×1 at 0.1948 0.4421 0.7996; neighbours 4 O at 1.58–1.64 Å
Si ×1 at 0.8354 0.5849 0.2506; neighbours 4 O at 1.59–1.64 Å
Si ×1 at 0.5180 0.2738 0.7784; neighbours 4 O at 1.60–1.63 Å
C ×1 at 0.9039 0.8501 0.8191; neighbours 1 C at 1.28 Å
C ×1 at 0.7017 0.7689 0.6633; neighbours 1 C at 1.28 Å, 1 O at 1.30 Å
O ×1 at 0.4657 0.0298 0.7486; neighbours 2 Si at 1.58–1.63 Å
O ×1 at 0.5575 0.3203 0.5875; neighbours 2 Si at 1.61–1.63 Å
O ×1 at 0.5394 0.0188 0.2992; neighbours 1 Si at 1.58 Å, 1 Al at 1.69 Å
O ×1 at 0.5201 0.7500 0.5146; neighbours 1 C at 1.30 Å, 1 Si at 1.77 Å, 1 Al at 2.00 Å
O ×1 at 0.3005 0.2892 0.7654; neighbours 2 Si at 1.60 Å
O ×1 at 0.7444 0.4408 0.0049; neighbours 2 Si at 1.60 Å
O ×1 at 0.7560 0.7578 0.2742; neighbours 1 Si at 1.59 Å, 1 Al at 1.70 Å
O ×1 at 0.2725 0.5581 0.0438; neighbours 1 Si at 1.58 Å, 1 Al at 1.70 Å
O ×1 at 0.9230 0.2974 0.6519; neighbours 2 Si at 1.60–1.62 Å
O ×1 at 0.1151 0.7072 0.3739; neighbours 2 Si at 1.58–1.64 Å
O ×1 at 0.2932 0.6285 0.7161; neighbours 2 Si at 1.57–1.64 Å
O ×1 at 0.7483 0.4280 0.3598; neighbours 2 Si at 1.60 Å
Volume 307.8 Å³ per formula unit, formation energy -4765 kJ/mol

### Pr3AlC
Space group Pm-3m (No. 221), 5 atoms in the conventional cell
Cell: a = 5.067 Å
Pr ×3 at 0.5000 0.5000 0.0000; neighbours 2 C at 2.53 Å, 14 Pr at 3.58–5.07 Å, 4 Al at 3.58 Å
Al ×1 at 0.0000 0.0000 0.0000; neighbours 12 Pr at 3.58 Å
C ×1 at 0.5000 0.5000 0.5000; neighbours 6 Pr at 2.53 Å
Volume 130.1 Å³ per formula unit, formation energy -149 kJ/mol

### Sc2AlC
Space group P6_3/mmc (No. 194), 8 atoms in the conventional cell
Cell: a = 3.284 Å, c = 14.951 Å
Sc ×4 at 0.6667 0.3333 0.9172; neighbours 3 C at 2.26 Å, 9 Sc at 3.12–3.28 Å, 3 Al at 3.14 Å
Al ×2 at 0.3333 0.6667 0.7500; neighbours 6 Sc at 3.14 Å
C ×2 at 0.0000 0.0000 0.0000; neighbours 6 Sc at 2.26 Å
Volume 69.8 Å³ per formula unit, formation energy -208 kJ/mol

### Ti12AlSi3C8
Space group P6_3/mmc (No. 194), 48 atoms in the conventional cell
Cell: a = 6.119 Å, c = 17.849 Å
Ti ×2 at 0.0000 0.0000 0.0000; neighbours 6 C at 2.19 Å, 12 Ti at 2.96–3.06 Å
Ti ×6 at 0.0000 0.5000 0.0000; neighbours 6 C at 2.17 Å, 12 Ti at 2.95–3.06 Å
Ti ×12 at 0.3351 0.1676 0.1326; neighbours 3 C at 2.07 Å, 2 Si at 2.72 Å, 1 Al at 2.75 Å, 9 Ti at 2.95–3.08 Å
Ti ×4 at 0.3333 0.6667 0.1357; neighbours 3 C at 2.10 Å, 3 Si at 2.75 Å, 9 Ti at 3.00–3.06 Å
Al ×2 at 0.0000 0.0000 0.2500; neighbours 6 Ti at 2.75 Å
Si ×6 at 0.9865 0.4933 0.2500; neighbours 6 Ti at 2.72–2.75 Å
C ×12 at 0.3344 0.1672 0.5717; neighbours 6 Ti at 2.08–2.19 Å
C ×4 at 0.3333 0.6667 0.5708; neighbours 6 Ti at 2.07–2.17 Å
Volume 289.3 Å³ per formula unit, formation energy -1994 kJ/mol

### Sm3AlC
Space group Pm-3m (No. 221), 5 atoms in the conventional cell
Cell: a = 4.962 Å
Sm ×3 at 0.5000 0.0000 0.0000; neighbours 2 C at 2.48 Å, 4 Al at 3.51 Å, 8 Sm at 3.51 Å
Al ×1 at 0.5000 0.5000 0.5000; neighbours 12 Sm at 3.51 Å
C ×1 at 0.0000 0.0000 0.0000; neighbours 6 Sm at 2.48 Å
Volume 122.1 Å³ per formula unit, formation energy -179 kJ/mol